## Crystal structure (computed, ±0.05 eV per atom)

### Sm4CrFe33
Space group Cm (No. 8), 76 atoms in the conventional cell
Cell: a = 9.667 Å, b = 8.502 Å, c = 12.872 Å, β = 99.81 °
Sm ×2 at 0.1550 0.5000 0.6726; neighbours 18 Fe at 2.99–3.31 Å, 1 Cr at 3.15 Å, 4 Sm at 3.93–4.92 Å
Sm ×2 at 0.1598 0.5000 0.1701; neighbours 19 Fe at 3.02–3.28 Å, 4 Sm at 3.98–4.91 Å
Sm ×2 at 0.8403 0.5000 0.8299; neighbours 19 Fe at 3.01–3.29 Å, 4 Sm at 3.93–4.91 Å
Sm ×2 at 0.8411 0.5000 0.3294; neighbours 19 Fe at 3.00–3.29 Å, 4 Sm at 3.98–4.92 Å
Cr ×2 at 0.4073 0.5000 0.5467; neighbours 13 Fe at 2.33–2.79 Å, 1 Sm at 3.15 Å
Fe ×4 at 0.9999 0.2911 0.9998; neighbours 10 Fe at 2.44–2.75 Å, 2 Sm at 3.03 Å
Fe ×4 at 0.0010 0.2985 0.4999; neighbours 10 Fe at 2.44–3.43 Å, 1 Cr at 2.79 Å, 2 Sm at 2.99 Å
Fe ×4 at 0.3521 0.3534 0.8525; neighbours 11 Fe at 2.44–3.48 Å, 2 Sm at 3.01 Å
Fe ×4 at 0.8539 0.8519 0.3524; neighbours 10 Fe at 2.44–3.50 Å, 1 Cr at 2.77 Å, 2 Sm at 3.01 Å
Fe ×4 at 0.1485 0.8514 0.6478; neighbours 10 Fe at 2.44–3.48 Å, 1 Cr at 2.77 Å, 2 Sm at 3.00 Å
Fe ×4 at 0.6471 0.3536 0.1466; neighbours 11 Fe at 2.44–3.50 Å, 2 Sm at 3.02 Å
Fe ×2 at 0.4988 0.5000 0.7491; neighbours 9 Fe at 2.45–2.62 Å, 1 Cr at 2.61 Å, 2 Sm at 3.29 Å
Fe ×2 at 0.5007 0.5000 0.2505; neighbours 10 Fe at 2.44–2.62 Å, 2 Sm at 3.27 Å
Fe ×4 at 0.2502 0.7494 0.5005; neighbours 9 Fe at 2.44–2.62 Å, 1 Cr at 2.62 Å, 2 Sm at 3.29–3.31 Å
Fe ×4 at 0.2499 0.7500 0.9997; neighbours 10 Fe at 2.44–2.61 Å, 2 Sm at 3.27 Å
Fe ×4 at 0.0921 0.7519 0.8286; neighbours 9 Fe at 2.45–2.64 Å, 3 Sm at 3.07–3.24 Å
Fe ×4 at 0.0944 0.7507 0.3295; neighbours 9 Fe at 2.45–2.65 Å, 3 Sm at 3.10–3.25 Å
Fe ×2 at 0.8406 0.5000 0.5781; neighbours 9 Fe at 2.45–2.64 Å, 3 Sm at 3.08–3.24 Å
Fe ×2 at 0.8433 0.5000 0.0772; neighbours 9 Fe at 2.45–2.65 Å, 3 Sm at 3.09–3.25 Å
Fe ×4 at 0.9064 0.2491 0.6711; neighbours 8 Fe at 2.44–2.63 Å, 1 Cr at 2.66 Å, 3 Sm at 3.10–3.23 Å
Fe ×4 at 0.9070 0.2487 0.1712; neighbours 9 Fe at 2.45–2.64 Å, 3 Sm at 3.09–3.25 Å
Fe ×2 at 0.1565 0.5000 0.9227; neighbours 9 Fe at 2.45–2.65 Å, 3 Sm at 3.09–3.22 Å
Fe ×2 at 0.1591 0.5000 0.4218; neighbours 8 Fe at 2.45–2.61 Å, 1 Cr at 2.65 Å, 3 Sm at 3.10–3.24 Å
Fe ×2 at 0.4041 0.5000 0.0478; neighbours 13 Fe at 2.39–2.77 Å, 1 Sm at 3.05 Å
Fe ×2 at 0.5956 0.5000 0.9521; neighbours 13 Fe at 2.39–2.78 Å, 1 Sm at 3.06 Å
Fe ×2 at 0.5939 0.5000 0.4530; neighbours 1 Cr at 2.33 Å, 12 Fe at 2.61–2.79 Å, 1 Sm at 3.09 Å
Volume 521.2 Å³ per formula unit, formation energy 1.26 eV per formula unit